Crystal structures (calculated, from a machine-learned potential, ±0.05 eV/atom)

Ti21Mn25
Space group R-3c (No. 167), 276 atoms in the conventional cell
Cell: a = 23.446 Å, c = 7.964 Å
Ti ×18 at 0.6938 0.6938 0.2500; neighbours 4 Mn at 2.65–2.69 Å, 10 Ti at 2.82–3.71 Å
Ti ×36 at 0.1046 0.6691 0.1192; neighbours 7 Mn at 2.68–2.79 Å, 7 Ti at 2.80–3.23 Å
Ti ×36 at 0.6668 0.4492 0.7686; neighbours 12 Mn at 2.76–2.88 Å, 4 Ti at 2.82–2.95 Å
Ti ×36 at 0.8709 0.6471 0.5845; neighbours 8 Mn at 2.68–2.97 Å, 7 Ti at 2.70–3.71 Å
Mn ×6 at 0.6667 0.3333 0.8333; neighbours 6 Mn at 2.46 Å, 6 Ti at 2.76 Å
Mn ×18 at 0.7283 0.3950 0.5833; neighbours 6 Mn at 2.36–2.50 Å, 6 Ti at 2.78–2.81 Å
Mn ×18 at 0.1105 0.7772 0.5833; neighbours 4 Mn at 2.41–2.47 Å, 8 Ti at 2.68–2.80 Å
Mn ×36 at 0.2144 0.7254 0.9165; neighbours 5 Mn at 2.36–2.42 Å, 7 Ti at 2.75–2.88 Å
Mn ×36 at 0.7250 0.5677 0.5844; neighbours 5 Mn at 2.37–2.43 Å, 7 Ti at 2.65–2.97 Å
Mn ×36 at 0.7851 0.5685 0.8332; neighbours 5 Mn at 2.41–2.47 Å, 7 Ti at 2.70–2.83 Å
Volume 631.9 Å³ per formula unit, formation energy -0.206 eV/atom

Ti4V3Mn5
Space group Amm2 (No. 38), 24 atoms in the conventional cell
Cell: a = 7.977 Å, b = 4.861 Å, c = 8.471 Å
Ti ×4 at 0.1895 0.0000 0.6666; neighbours 7 Mn at 2.82–2.89 Å, 5 V at 2.85–2.87 Å, 4 Ti at 2.99–3.02 Å
Ti ×4 at 0.3156 0.5000 0.8334; neighbours 4 V at 2.84–2.89 Å, 8 Mn at 2.84–2.87 Å, 4 Ti at 2.94–3.00 Å
Mn ×4 at 0.0000 0.7421 0.9172; neighbours 2 Mn at 2.35–2.51 Å, 4 V at 2.38–2.50 Å, 6 Ti at 2.85–2.89 Å
Mn ×2 at 0.5000 0.0000 0.8261; neighbours 4 Mn at 2.34–2.54 Å, 2 V at 2.43 Å, 6 Ti at 2.82–2.84 Å
Mn ×4 at 0.5000 0.7603 0.5864; neighbours 4 Mn at 2.33–2.54 Å, 2 V at 2.44 Å, 6 Ti at 2.82–2.85 Å
V ×4 at 0.2560 0.0000 0.9970; neighbours 5 Mn at 2.43–2.49 Å, 1 V at 2.53 Å, 6 Ti at 2.84–2.89 Å
V ×2 at 0.0000 0.5000 0.6725; neighbours 4 Mn at 2.38–2.50 Å, 2 V at 2.53 Å, 6 Ti at 2.86 Å
Volume 164.2 Å³ per formula unit, formation energy -0.195 eV/atom

TiVMn
Space group Fmm2 (No. 42), 12 atoms in the conventional cell
Cell: a = 2.994 Å, b = 4.462 Å, c = 12.287 Å
Ti ×4 at 0.5000 0.0000 0.5071; neighbours 4 Mn at 2.52–3.01 Å, 6 Ti at 2.69–2.99 Å, 5 V at 2.73–3.86 Å
Mn ×4 at 0.0000 0.0000 0.6716; neighbours 4 V at 2.37–2.89 Å, 4 Ti at 2.52–3.01 Å, 6 Mn at 2.69–2.99 Å
V ×4 at 0.5000 0.0000 0.8212; neighbours 4 Mn at 2.37–2.89 Å, 6 V at 2.69–2.99 Å, 5 Ti at 2.73–3.86 Å
Volume 41.0 Å³ per formula unit, formation energy -0.012 eV/atom